Mixtures of solids and their lowest-energy products at 0 K (computed)

PbBr2 + SnBr2: no products of lower energy found
2 PbSe2 + Os -> OsSe2 + 2 PbSe   -23 ± 6 kcal/mol

---

Relaxed crystal structure (±0.03 eV per atom)

### Pb4C2SO12
Space group P3 (No. 143), 57 atoms in the conventional cell
Cell: a = 8.954 Å, c = 11.247 Å
Pb ×3 at 0.3489 0.3464 0.9883
Pb ×3 at 0.0048 0.3249 0.1934
Pb ×3 at 0.3795 0.3622 0.4315
Pb ×3 at 0.7057 0.7123 0.7509
C ×1 at 0.6667 0.3333 0.9225
C ×1 at 0.3333 0.6667 0.9295
C ×1 at 0.0000 0.0000 0.9492
C ×1 at 0.3333 0.6667 0.2265
C ×1 at 0.6667 0.3333 0.2291
C ×1 at 0.0000 0.0000 0.2552
S ×1 at 0.0000 0.0000 0.5764
S ×1 at 0.3333 0.6667 0.5832
S ×1 at 0.6667 0.3333 0.5897
O ×3 at 0.2732 0.2765 0.7970
O ×3 at 0.9505 0.3359 0.3893
O ×3 at 0.6535 0.4700 0.9250
O ×3 at 0.4702 0.6538 0.9317
O ×3 at 0.8524 0.8604 0.9504
O ×3 at 0.3282 0.5204 0.2248
O ×3 at 0.8148 0.4722 0.2277
O ×3 at 0.8512 0.9891 0.2527
O ×1 at 0.0000 0.0000 0.7099
O ×3 at 0.1205 0.9430 0.5375
O ×1 at 0.3333 0.6667 0.4518
O ×3 at 0.3954 0.5507 0.6260
O ×1 at 0.6667 0.3333 0.4568
O ×3 at 0.7047 0.1994 0.6298
Volume 260.3 Å³ per formula unit, formation energy -23.46 eV per formula unit